## Crystal structure (calculated, machine-learned potential, ±1.2 kcal/mol per atom)

Mo3Si2
Space group P4/mbm (No. 127), 10 atoms in the conventional cell
Cell: a = 6.578 Å, c = 3.280 Å
Si ×4 at 0.6333 0.1333 0.0000
Mo ×2 at 0.0000 0.0000 0.0000
Mo ×4 at 0.1625 0.6625 0.5000
Volume 70.9 Å³ per formula unit, formation energy −28 kcal/mol
Same arrangement of atoms: Th3Ge2, Er3Pd2, Gd3Pd2, Zr3Si2